# Crystal structures (computed, machine-learned potential, ±0.05 eV per atom)

VCo3
Space group Pm-3m (No. 221), 4 atoms in the conventional cell
Cell: a = 3.516 Å
V ×1 at 0.5000 0.5000 0.5000; neighbours 12 Co at 2.49 Å, 6 V at 3.52 Å
Co ×3 at 0.5000 0.0000 0.0000; neighbours 4 V at 2.49 Å, 8 Co at 2.49 Å
Volume 43.5 Å³ per formula unit, formation energy -0.49 eV per formula unit
Same arrangement of atoms: ErSn3, NdIr3, NbOs3, LuNi3

Na3Li3Fe2C2P2O14
Space group P1 (No. 1), 26 atoms in the conventional cell
Cell: a = 4.992 Å, b = 6.580 Å, c = 8.591 Å, α = 93.44 °, β = 91.18 °, γ = 90.58 °
Na ×1 at 0.2487 0.2609 0.0896; neighbours 6 O at 2.22–2.63 Å
Na ×1 at 0.7460 0.9735 0.2409; neighbours 7 O at 2.34–2.75 Å
Na ×1 at 0.2537 0.5093 0.7510; neighbours 7 O at 2.30–2.68 Å
Li ×1 at 0.7922 0.4360 0.3024; neighbours 4 O at 1.97–2.08 Å
Li ×1 at 0.2302 0.9818 0.7237; neighbours 4 O at 2.04–2.07 Å
Li ×1 at 0.7443 0.7771 0.8857; neighbours 4 O at 1.90–2.14 Å
Fe ×1 at 0.2241 0.7325 0.3529; neighbours 5 O at 2.03–2.12 Å
Fe ×1 at 0.7803 0.2488 0.6581; neighbours 6 O at 2.06–2.22 Å
P ×1 at 0.2971 0.2327 0.4229; neighbours 4 O at 1.53–1.55 Å
P ×1 at 0.7056 0.7480 0.5854; neighbours 4 O at 1.54 Å
C ×1 at 0.2517 0.7716 0.0325; neighbours 3 O at 1.28–1.29 Å
C ×1 at 0.7376 0.2732 0.9561; neighbours 3 O at 1.28 Å
O ×1 at 0.7235 0.2703 0.1047; neighbours 1 C at 1.28 Å, 1 Li at 1.98 Å, 3 Na at 2.34–2.63 Å
O ×1 at 0.9998 0.7839 0.0531; neighbours 1 C at 1.28 Å, 1 Li at 1.90 Å, 1 Na at 2.37 Å
O ×1 at 0.4085 0.7166 0.1436; neighbours 1 C at 1.29 Å, 1 Fe at 2.03 Å, 1 Na at 2.47 Å
O ×1 at 0.2210 0.0450 0.3167; neighbours 1 P at 1.53 Å, 1 Fe at 2.10 Å, 3 Na at 2.48–2.75 Å
O ×1 at 0.1851 0.4160 0.3406; neighbours 1 P at 1.54 Å, 1 Li at 1.99 Å, 1 Fe at 2.09 Å, 1 Na at 2.36 Å
O ×1 at 0.6069 0.2511 0.4379; neighbours 1 P at 1.55 Å, 1 Li at 1.97 Å, 1 Fe at 2.06 Å, 1 Na at 2.53 Å
O ×1 at 0.8188 0.7209 0.4205; neighbours 1 P at 1.54 Å, 1 Li at 2.08 Å, 1 Fe at 2.12 Å, 1 Na at 2.36 Å
O ×1 at 0.1858 0.2238 0.5867; neighbours 1 P at 1.53 Å, 1 Li at 2.05 Å, 1 Fe at 2.13 Å, 1 Na at 2.30 Å
O ×1 at 0.3986 0.7702 0.5700; neighbours 1 P at 1.54 Å, 1 Fe at 2.04 Å, 1 Li at 2.06 Å, 1 Na at 2.50 Å
O ×1 at 0.7699 0.5686 0.6859; neighbours 1 P at 1.54 Å, 1 Fe at 2.10 Å, 1 Li at 2.14 Å, 2 Na at 2.51–2.68 Å
O ×1 at 0.8243 0.9338 0.6812; neighbours 1 P at 1.54 Å, 2 Li at 2.07–2.13 Å, 1 Fe at 2.11 Å
O ×1 at 0.5260 0.2614 0.8679; neighbours 1 C at 1.29 Å, 1 Fe at 2.22 Å, 2 Na at 2.38 Å
O ×1 at 0.9646 0.2829 0.8888; neighbours 1 C at 1.28 Å, 1 Fe at 2.17 Å, 2 Na at 2.22–2.44 Å
O ×1 at 0.3555 0.8102 0.9014; neighbours 1 C at 1.29 Å, 2 Li at 1.96–2.04 Å, 1 Na at 2.34 Å
Volume 281.6 Å³ per formula unit, formation energy -57.08 eV per formula unit

Mo2H3C4O8
Space group P2_12_12_1 (No. 19), 68 atoms in the conventional cell
Cell: a = 5.447 Å, b = 12.052 Å, c = 12.771 Å
Mo ×4 at 0.1101 0.1000 0.2750; neighbours 5 O at 2.08–2.56 Å, 1 Mo at 2.09 Å
Mo ×4 at 0.4224 0.1710 0.2085; neighbours 1 Mo at 2.09 Å, 5 O at 2.09–2.57 Å
H ×4 at 0.8807 0.3232 0.0651; neighbours 1 C at 1.09 Å
H ×4 at 0.2912 0.9020 0.0452; neighbours 1 C at 1.09 Å
H ×4 at 0.6574 0.9621 0.4288; neighbours 1 C at 1.09 Å
C ×4 at 0.2525 0.2971 0.3868; neighbours 2 O at 1.24 Å
C ×4 at 0.9911 0.2683 0.1138; neighbours 1 H at 1.09 Å, 2 O at 1.26 Å
C ×4 at 0.2815 0.9707 0.1002; neighbours 1 H at 1.09 Å, 2 O at 1.27 Å
C ×4 at 0.5450 0.0102 0.3747; neighbours 1 H at 1.09 Å, 2 O at 1.26 Å
O ×4 at 0.0917 0.2249 0.3976; neighbours 1 C at 1.24 Å, 1 Mo at 2.17 Å
O ×4 at 0.4179 0.3061 0.3202; neighbours 1 C at 1.24 Å, 1 Mo at 2.16 Å
O ×4 at 0.8839 0.2028 0.1766; neighbours 1 C at 1.27 Å, 2 Mo at 2.15–2.57 Å
O ×4 at 0.2220 0.2730 0.1059; neighbours 1 C at 1.26 Å, 1 Mo at 2.10 Å
O ×4 at 0.1082 0.9717 0.1661; neighbours 1 C at 1.27 Å, 1 Mo at 2.08 Å
O ×4 at 0.4431 0.0461 0.0952; neighbours 1 C at 1.27 Å, 1 Mo at 2.09 Å
O ×4 at 0.3151 0.9987 0.3773; neighbours 1 C at 1.26 Å, 1 Mo at 2.11 Å
O ×4 at 0.6512 0.0760 0.3117; neighbours 1 C at 1.27 Å, 2 Mo at 2.14–2.56 Å
Volume 209.6 Å³ per formula unit, formation energy -16.51 eV per formula unit

CaC2
Space group C2/m (No. 12), 12 atoms in the conventional cell
Cell: a = 8.404 Å, b = 3.889 Å, c = 5.131 Å, β = 106.39 °
Ca ×4 at 0.1892 0.0000 0.2259; neighbours 9 C at 2.49–2.79 Å, 7 Ca at 3.33–3.89 Å
C ×4 at 0.4556 0.0000 0.1020; neighbours 2 C at 1.44 Å, 5 Ca at 2.49–2.71 Å
C ×4 at 0.0353 0.5000 0.3901; neighbours 2 C at 1.42–1.44 Å, 4 Ca at 2.58–2.79 Å
Volume 40.2 Å³ per formula unit, formation energy 0.14 eV per formula unit

ZrO2
Space group P4_2/mnm (No. 136), 6 atoms in the conventional cell
Cell: a = 4.843 Å, c = 3.246 Å
Zr ×2 at 0.0000 0.0000 0.5000; neighbours 6 O at 2.10 Å
O ×4 at 0.6940 0.3060 0.5000; neighbours 3 Zr at 2.10 Å
Volume 38.1 Å³ per formula unit, formation energy -11.20 eV per formula unit
Same arrangement of atoms: CeO2, SmCl2, YbF2, PdF2

SrRhF6
Space group C2/m (No. 12), 16 atoms in the conventional cell
Cell: a = 6.262 Å, b = 7.249 Å, c = 4.642 Å, β = 102.75 °
Sr ×2 at 0.5000 0.0000 0.0000; neighbours 12 F at 2.62–2.74 Å
Rh ×2 at 0.5000 0.5000 0.5000; neighbours 6 F at 1.88–1.92 Å
F ×4 at 0.7087 0.0000 0.5698; neighbours 1 Rh at 1.92 Å, 2 Sr at 2.62–2.68 Å
F ×8 at 0.3899 0.6782 0.2100; neighbours 1 Rh at 1.88 Å, 2 Sr at 2.68–2.74 Å
Volume 102.8 Å³ per formula unit, formation energy -20.43 eV per formula unit

LiVF5
Space group C2/c (No. 15), 28 atoms in the conventional cell
Cell: a = 7.856 Å, b = 6.576 Å, c = 6.348 Å, β = 110.52 °
Li ×4 at 0.5000 0.5000 0.5000; neighbours 6 F at 1.90–2.27 Å
V ×4 at 0.5000 0.0679 0.2500; neighbours 7 F at 1.80–2.06 Å
F ×8 at 0.5067 0.8403 0.4429; neighbours 2 V at 1.92–2.06 Å, 1 Li at 2.27 Å
F ×8 at 0.2549 0.0494 0.1473; neighbours 1 V at 1.81 Å, 1 Li at 1.92 Å
F ×4 at 0.5000 0.3413 0.2500; neighbours 1 V at 1.80 Å, 2 Li at 1.90 Å
Volume 76.8 Å³ per formula unit, formation energy -20.59 eV per formula unit

ZnTiSi2O6
Space group Pbca (No. 61), 80 atoms in the conventional cell
Cell: a = 5.203 Å, b = 18.430 Å, c = 8.954 Å
Ti ×8 at 0.3463 0.1211 0.9758; neighbours 6 O at 2.13–2.36 Å
Zn ×8 at 0.6411 0.6248 0.1537; neighbours 6 O at 2.04–2.18 Å
Si ×8 at 0.5306 0.2309 0.6591; neighbours 4 O at 1.59–1.66 Å
Si ×8 at 0.6925 0.5258 0.8358; neighbours 4 O at 1.59–1.68 Å
O ×8 at 0.9699 0.6931 0.4992; neighbours 1 Si at 1.59 Å, 1 Zn at 2.06 Å, 1 Ti at 2.13 Å
O ×8 at 0.2965 0.9354 0.0178; neighbours 1 Si at 1.59 Å, 1 Zn at 2.06 Å, 1 Ti at 2.13 Å
O ×8 at 0.6941 0.0618 0.3361; neighbours 1 Si at 1.61 Å, 2 Zn at 2.10–2.18 Å, 1 Ti at 2.16 Å
O ×8 at 0.8908 0.9474 0.1985; neighbours 2 Si at 1.67 Å, 1 Ti at 2.36 Å
O ×8 at 0.9772 0.8183 0.6616; neighbours 1 Si at 1.61 Å, 2 Zn at 2.04–2.14 Å, 1 Ti at 2.20 Å
O ×8 at 0.1953 0.6995 0.7700; neighbours 2 Si at 1.64–1.66 Å, 1 Ti at 2.35 Å
Volume 107.3 Å³ per formula unit, formation energy -27.29 eV per formula unit

# Crystal structure (±0.05 eV/atom)

### Nd2Mn3FeSi4
Space group P-4m2 (No. 115), 10 atoms in the conventional cell
Cell: a = 3.956 Å, c = 10.439 Å
Nd ×2 at 0.0000 0.5000 0.7521
Mn ×1 at 0.5000 0.5000 0.5000
Mn ×1 at 0.5000 0.5000 0.0000
Mn ×1 at 0.0000 0.0000 0.5000
Fe ×1 at 0.0000 0.0000 0.0000
Si ×2 at 0.5000 0.0000 0.8732
Si ×2 at 0.0000 0.5000 0.3683
Volume 163.3 Å³ per formula unit, formation energy -0.628 eV/atom